## Crystal structures of BaZn2H16O11 (calculated, ±7 meV/atom)

A) Pc, 348.7 Å³ per formula unit, energy above the lowest 571 meV/atom; a = 5.570 Å, b = 15.904 Å, c = 15.786 Å, β = 94.0 °
   Ba: 4 H at 2.61–2.99 Å, 5 O at 2.63–3.25 Å
   Zn: 1 to 3 H at 1.60–1.76 Å, 1 to 3 O at 1.94–2.08 Å
   H: 0 to 2 Zn at 1.60–1.76 Å, 0 to 1 Ba at 2.61–2.99 Å, 0 to 1 O at 0.96–1.04 Å
   O: 0 to 2 H at 0.96–1.04 Å, 0 to 1 O at 1.21–1.47 Å, 0 to 2 Ba at 2.63–3.25 Å, 0 to 1 Zn at 1.94–2.08 Å

B) P2_1/c, 265.1 Å³ per formula unit, energy above the lowest 0 meV/atom; a = 10.993 Å, b = 16.047 Å, c = 6.101 Å, β = 99.8 °
   Ba: 9 O at 2.70–3.05 Å
   Zn: 4 O at 1.93–1.98 Å
   H: 1 O at 0.96–1.00 Å
   O: 1 to 2 H at 0.96–1.00 Å, 0 to 2 Zn at 1.93–1.98 Å, 0 to 2 Ba at 2.70–3.05 Å